Relaxed crystal structures (calculated, ±0.05 eV/atom)

LiSnP3O9
Space group P2_12_12_1 (No. 19), 56 atoms in the conventional cell
Cell: a = 8.051 Å, b = 8.816 Å, c = 10.463 Å
Li ×4 at 0.8549 0.5943 0.2070
Sn ×4 at 0.6676 0.7496 0.6063
P ×4 at 0.7998 0.6242 0.9161
P ×4 at 0.0595 0.6621 0.7288
P ×4 at 0.2313 0.5504 0.1085
O ×4 at 0.9868 0.6257 0.8657
O ×4 at 0.7138 0.7496 0.2623
O ×4 at 0.7940 0.5309 0.0337
O ×4 at 0.2820 0.7034 0.0388
O ×4 at 0.9240 0.7246 0.6458
O ×4 at 0.3057 0.5636 0.5086
O ×4 at 0.1054 0.5863 0.2095
O ×4 at 0.6856 0.5902 0.8078
O ×4 at 0.0985 0.4942 0.6781
Volume 185.6 Å³ per formula unit, formation energy -2.339 eV/atom

Rb3TlBr6
Space group Fm-3m (No. 225), 40 atoms in the conventional cell
Cell: a = 11.639 Å
Rb ×8 at 0.7500 0.2500 0.7500
Rb ×4 at 0.0000 0.5000 0.5000
Tl ×4 at 0.0000 0.5000 0.0000
Br ×24 at 0.7310 0.5000 0.5000
Volume 394.1 Å³ per formula unit, formation energy -1.365 eV/atom
Same arrangement of atoms: K3CeBr6, Rb3ScCl6, K3RhF6, K3ErCl6

MgLu2Hg
Space group Fm-3m (No. 225), 16 atoms in the conventional cell
Cell: a = 7.256 Å
Lu ×8 at 0.2500 0.7500 0.2500
Mg ×4 at 0.5000 0.0000 0.0000
Hg ×4 at 0.0000 0.0000 0.0000
Volume 95.5 Å³ per formula unit, formation energy -0.321 eV/atom
Same arrangement of atoms: NiTl2Si, LiCa2Rh, Nd2AgZn, MgHo2Cd

Ga3Ge
Space group P6_3/mmc (No. 194), 8 atoms in the conventional cell
Cell: a = 5.862 Å, c = 4.894 Å
Ga ×6 at 0.3342 0.1671 0.7500
Ge ×2 at 0.6667 0.3333 0.2500
Volume 72.8 Å³ per formula unit, formation energy 0.137 eV/atom
Same arrangement of atoms: SmHo3, YbGd3, HgSn3, Re3Os

OsRhAl2
Space group Cm (No. 8), 8 atoms in the conventional cell
Cell: a = 9.316 Å, b = 2.845 Å, c = 4.366 Å, β = 109.17 °
Al ×2 at 0.2574 0.5000 0.3194
Al ×2 at 0.9923 0.0000 0.9295
Os ×2 at 0.0031 0.5000 0.4290
Rh ×2 at 0.2472 0.0000 0.8221
Volume 54.7 Å³ per formula unit, formation energy -0.560 eV/atom

V20As11
Space group C222 (No. 21), 62 atoms in the conventional cell
Cell: a = 4.836 Å, b = 13.329 Å, c = 13.320 Å
V ×8 at 0.4997 0.2499 0.7481
V ×8 at 0.7507 0.4258 0.8470
V ×8 at 0.2357 0.4270 0.3541
V ×8 at 0.2637 0.1473 0.5719
V ×8 at 0.7495 0.1515 0.0751
As ×4 at 0.7500 0.2500 0.5845
As ×4 at 0.2500 0.2500 0.0865
As ×8 at 0.2514 0.4146 0.7477
As ×2 at 0.0000 0.0000 0.0000
As ×2 at 0.0000 0.0000 0.5000
As ×2 at 0.0000 0.5000 0.0000
Volume 429.3 Å³ per formula unit, formation energy -0.512 eV/atom


### Li2VF5
Space group Pnma (No. 62), 32 atoms in the conventional cell
Cell: a = 7.498 Å, b = 9.853 Å, c = 5.233 Å
Li ×8 at 0.1417 0.4985 0.8231; neighbours 4 F at 1.80–1.96 Å
V ×4 at 0.1181 0.2500 0.2962; neighbours 6 F at 1.87–2.02 Å
F ×8 at 0.0539 0.1130 0.0655; neighbours 2 Li at 1.80–1.94 Å, 1 V at 1.87 Å
F ×4 at 0.1418 0.7500 0.6222; neighbours 2 V at 2.00–2.02 Å
F ×8 at 0.1820 0.1012 0.5194; neighbours 2 Li at 1.89–1.96 Å, 1 V at 1.94 Å
Volume 96.7 Å³ per formula unit, formation energy -3.140 eV/atom

### Fe6Ga5
Space group C2/m (No. 12), 44 atoms in the conventional cell
Cell: a = 10.006 Å, b = 7.889 Å, c = 7.659 Å, β = 107.96 °
Ga ×4 at 0.3182 0.0000 0.8422; neighbours 9 Fe at 2.47–2.93 Å, 1 Ga at 2.72 Å
Ga ×8 at 0.5393 0.3037 0.7051; neighbours 7 Fe at 2.50–2.61 Å, 3 Ga at 2.99–3.01 Å
Ga ×4 at 0.1298 0.0000 0.0996; neighbours 8 Fe at 2.51–3.13 Å, 3 Ga at 2.57–3.01 Å
Ga ×4 at 0.6218 0.0000 0.4806; neighbours 7 Fe at 2.45–2.76 Å, 4 Ga at 2.55–2.99 Å
Fe ×4 at 0.8690 0.0000 0.4919; neighbours 7 Ga at 2.45–3.13 Å, 5 Fe at 2.59–2.66 Å
Fe ×4 at 0.6025 0.0000 0.8105; neighbours 7 Ga at 2.53–2.93 Å, 6 Fe at 2.62–2.94 Å
Fe ×4 at 0.7500 0.7500 0.0000; neighbours 6 Ga at 2.52–2.61 Å, 6 Fe at 2.52–2.63 Å
Fe ×4 at 0.5000 0.2163 0.0000; neighbours 6 Ga at 2.51–2.58 Å, 7 Fe at 2.52–3.41 Å
Fe ×8 at 0.7235 0.2692 0.3300; neighbours 6 Ga at 2.47–2.76 Å, 6 Fe at 2.51–2.94 Å
Volume 143.8 Å³ per formula unit, formation energy -0.140 eV/atom

### NiH18C4N8S6O4
Space group P2_12_12_1 (No. 19), 164 atoms in the conventional cell
Cell: a = 8.887 Å, b = 10.339 Å, c = 19.054 Å
Ni ×4 at 0.8205 0.1737 0.8462; neighbours 1 O at 2.11 Å, 5 S at 2.40–2.73 Å
H ×4 at 0.9563 0.2040 0.5918; neighbours 1 N at 1.01 Å
H ×4 at 0.8947 0.0491 0.5702; neighbours 1 N at 1.01 Å
H ×4 at 0.8353 0.9612 0.7470; neighbours 1 N at 1.01 Å
H ×4 at 0.8361 0.9052 0.6608; neighbours 1 N at 1.01 Å
H ×4 at 0.5275 0.2588 0.9014; neighbours 1 N at 1.01 Å
H ×4 at 0.4301 0.3746 0.9508; neighbours 1 N at 1.01 Å
H ×4 at 0.6763 0.6277 0.9133; neighbours 1 N at 1.01 Å
H ×4 at 0.5174 0.5809 0.9592; neighbours 1 N at 1.01 Å
H ×4 at 0.2880 0.2440 0.7030; neighbours 1 N at 1.01 Å
H ×4 at 0.2782 0.1283 0.7691; neighbours 1 N at 1.01 Å
H ×4 at 0.6733 0.3016 0.7277; neighbours 1 N at 1.01 Å
H ×4 at 0.5082 0.3656 0.6926; neighbours 1 N at 1.01 Å
H ×4 at 0.3688 0.0492 0.9675; neighbours 1 N at 1.02 Å
H ×4 at 0.2965 0.1976 0.9950; neighbours 1 N at 1.01 Å
H ×4 at 0.2527 0.9352 0.8869; neighbours 1 N at 1.02 Å
H ×4 at 0.0876 0.9888 0.8476; neighbours 1 N at 1.01 Å
H ×4 at 0.8871 0.7113 0.0170; neighbours 1 O at 0.97 Å
H ×4 at 0.0026 0.6502 0.0670; neighbours 1 O at 0.97 Å
C ×4 at 0.8917 0.0948 0.6748; neighbours 2 N at 1.32 Å, 1 S at 1.72 Å
C ×4 at 0.6192 0.4384 0.9019; neighbours 2 N at 1.32 Å, 1 S at 1.72 Å
C ×4 at 0.4849 0.2051 0.7532; neighbours 2 N at 1.32 Å, 1 S at 1.72 Å
C ×4 at 0.1866 0.1139 0.9136; neighbours 2 N at 1.33 Å, 1 S at 1.72 Å
S ×4 at 0.9341 0.2150 0.7342; neighbours 1 C at 1.72 Å, 1 Ni at 2.40 Å
S ×4 at 0.7771 0.4019 0.8539; neighbours 1 C at 1.72 Å, 1 Ni at 2.40 Å
S ×4 at 0.5707 0.1025 0.8115; neighbours 1 C at 1.72 Å, 1 Ni at 2.43 Å
S ×4 at 0.0536 0.2341 0.9079; neighbours 1 C at 1.72 Å, 1 Ni at 2.46 Å
S ×4 at 0.7244 0.0650 0.9690; neighbours 1 S at 2.00 Å, 1 Ni at 2.73 Å
S ×4 at 0.8097 0.9168 0.9141; neighbours 3 O at 1.47–1.49 Å, 1 S at 2.00 Å
N ×4 at 0.9107 0.1188 0.6069; neighbours 2 H at 1.01 Å, 1 C at 1.33 Å
N ×4 at 0.8421 0.9801 0.6951; neighbours 2 H at 1.01 Å, 1 C at 1.32 Å
N ×4 at 0.5160 0.3512 0.9181; neighbours 2 H at 1.01 Å, 1 C at 1.32 Å
N ×4 at 0.5996 0.5589 0.9243; neighbours 2 H at 1.01 Å, 1 C at 1.33 Å
N ×4 at 0.3365 0.1980 0.7441; neighbours 2 H at 1.01 Å, 1 C at 1.33 Å
N ×4 at 0.5620 0.2929 0.7178; neighbours 2 H at 1.01 Å, 1 C at 1.32 Å
N ×4 at 0.2984 0.1252 0.9595; neighbours 2 H at 1.01 Å, 1 C at 1.33 Å
N ×4 at 0.1860 0.0102 0.8718; neighbours 2 H at 1.01 Å, 1 C at 1.34 Å
O ×4 at 0.8723 0.9748 0.8487; neighbours 1 S at 1.49 Å, 1 Ni at 2.11 Å
O ×4 at 0.6897 0.8252 0.8956; neighbours 1 S at 1.47 Å
O ×4 at 0.9284 0.8509 0.9538; neighbours 1 S at 1.47 Å
O ×4 at 0.9015 0.6390 0.0486; neighbours 2 H at 0.97 Å
Volume 437.7 Å³ per formula unit, formation energy -0.406 eV/atom